Relaxed crystal structures (computed, machine-learned potential, ±0.03 eV/atom)

SrCl2O2
Space group Cmme (No. 67), 20 atoms in the conventional cell
Cell: a = 6.717 Å, b = 17.113 Å, c = 3.398 Å
Sr ×4 at 0.7500 0.2500 0.0000; neighbours 8 O at 2.62–2.68 Å, 4 Cl at 3.47 Å
Cl ×8 at 0.0000 0.0873 0.6397; neighbours 1 O at 1.69 Å, 2 Sr at 3.47 Å
O ×8 at 0.0000 0.1831 0.5141; neighbours 1 Cl at 1.69 Å, 4 Sr at 2.62–2.68 Å
Volume 97.6 Å³ per formula unit, formation energy -1.369 eV/atom

Bi4RuI2
Space group I4/m (No. 87), 28 atoms in the conventional cell
Cell: a = 11.728 Å, c = 6.687 Å
Bi ×8 at 0.4325 0.3306 0.5000; neighbours 2 Ru at 2.89 Å, 2 I at 3.57–3.82 Å
Bi ×8 at 0.8194 0.9075 0.5000; neighbours 2 Ru at 2.76 Å, 2 I at 3.15–3.25 Å
Ru ×4 at 0.0000 0.0000 0.2897; neighbours 8 Bi at 2.76–2.89 Å, 1 Ru at 2.81 Å
I ×8 at 0.3922 0.1405 0.0000; neighbours 4 Bi at 3.15–3.82 Å
Volume 230.0 Å³ per formula unit, formation energy -0.166 eV/atom